# Isostructural CeT3, T = Pm, Sm, Tb, Er and Lu, P6_3/mmc (No. 194) (calculated, ±1.2 kcal/mol per atom)

| compound | a (Å) | c (Å) | volume per formula unit (Å³) | energy of formation (kcal/mol) |
| --- | --- | --- | --- | --- |
| CePm3 | 7.236 | 5.841 | 132.4 | 4 |
| CeSm3 | 7.237 | 5.813 | 131.8 | 3 |
| CeTb3 | 7.196 | 5.740 | 128.7 | 3 |
| CeEr3 | 7.128 | 5.654 | 124.4 | 2 |
| CeLu3 | 7.054 | 5.606 | 120.8 | 0 |

# Relaxed crystal structures

### CeMnSi
Space group P4/nmm (No. 129), 6 atoms in the conventional cell, origin choice 2
Cell: a = 4.029 Å, c = 7.321 Å
Ce ×2 at 0.7500 0.7500 0.6669; neighbours 6 Si at 3.02–3.88 Å, 4 Mn at 3.16 Å, 8 Ce at 3.75–4.03 Å
Mn ×2 at 0.2500 0.7500 0.0000; neighbours 4 Si at 2.48 Å, 4 Mn at 2.85 Å, 4 Ce at 3.16 Å
Si ×2 at 0.7500 0.7500 0.1967; neighbours 4 Mn at 2.48 Å, 6 Ce at 3.02–3.88 Å
Volume 59.4 Å³ per formula unit, formation energy -39 kcal/mol
Same arrangement of atoms: NdCoSi, SmCoSi, BaMnGe

### NaCeMo2O8
Space group I-4 (No. 82), 24 atoms in the conventional cell
Cell: a = 5.286 Å, c = 11.494 Å
Na ×2 at 0.0000 0.0000 0.5000; neighbours 8 O at 2.49–2.54 Å
Ce ×2 at 0.5000 0.0000 0.2500; neighbours 8 O at 2.46–2.49 Å
Mo ×2 at 0.5000 0.5000 0.5000; neighbours 4 O at 1.77 Å
Mo ×2 at 0.0000 0.5000 0.2500; neighbours 4 O at 1.77 Å
O ×8 at 0.2626 0.6436 0.5865; neighbours 1 Mo at 1.77 Å, 1 Ce at 2.46 Å, 1 Na at 2.54 Å
O ×8 at 0.8512 0.2586 0.3324; neighbours 1 Mo at 1.77 Å, 1 Na at 2.49 Å, 1 Ce at 2.49 Å
Volume 160.6 Å³ per formula unit, formation energy -706 kcal/mol
Same arrangement of atoms: NaNdMo2O8, AgYbMo2O8, KCeMo2O8, LiYMo2O8

# Relaxed crystal structures (±5 kJ/mol per atom)

### Li2CeSn
Space group Fm-3m (No. 225), 16 atoms in the conventional cell
Cell: a = 6.871 Å
Li ×8 at 0.7500 0.7500 0.7500
Ce ×4 at 0.0000 0.0000 0.0000
Sn ×4 at 0.5000 0.5000 0.5000
Volume 81.1 Å³ per formula unit, formation energy -202 kJ/mol

### LiCeSn
Space group P6_3mc (No. 186), 24 atoms in the conventional cell
Cell: a = 9.486 Å, c = 7.774 Å
Li ×6 at 0.1667 0.8333 0.2120
Li ×2 at 0.3333 0.6667 0.8220
Ce ×2 at 0.0000 0.0000 0.0013
Ce ×6 at 0.5116 0.4884 0.0043
Sn ×6 at 0.1668 0.8332 0.7739
Sn ×2 at 0.3333 0.6667 0.2346
Volume 75.7 Å³ per formula unit, formation energy -215 kJ/mol

### LiCeZn2
Space group Fm-3m (No. 225), 16 atoms in the conventional cell
Cell: a = 6.917 Å
Li ×4 at 0.0000 0.0000 0.0000
Ce ×4 at 0.0000 0.0000 0.5000
Zn ×8 at 0.2500 0.7500 0.7500
Volume 82.7 Å³ per formula unit, formation energy -88 kJ/mol

### CeLu3
Space group P6_3/mmc (No. 194), 8 atoms in the conventional cell
Cell: a = 7.054 Å, c = 5.606 Å
Ce ×2 at 0.3333 0.6667 0.7500
Lu ×6 at 0.1658 0.3315 0.2500
Volume 120.8 Å³ per formula unit, formation energy 1 kJ/mol

### CeLuS3
Space group Cmcm (No. 63), 20 atoms in the conventional cell
Cell: a = 3.778 Å, b = 12.800 Å, c = 9.766 Å
Ce ×4 at 0.0000 0.5000 0.0000
Lu ×4 at 0.0000 0.2539 0.2500
S ×8 at 0.5000 0.3499 0.0809
S ×4 at 0.5000 0.1078 0.2500
Volume 118.1 Å³ per formula unit, formation energy -1091 kJ/mol

### CeLuS3
Space group Cmcm (No. 63), 20 atoms in the conventional cell
Cell: a = 3.867 Å, b = 12.515 Å, c = 9.432 Å
Ce ×4 at 0.5000 0.2533 0.7500
Lu ×4 at 0.5000 0.0000 0.0000
S ×8 at 0.5000 0.3580 0.0616
S ×4 at 0.0000 0.4149 0.7500
Volume 114.1 Å³ per formula unit, formation energy -1173 kJ/mol

# Relaxed crystal structures (±0.07 eV per atom)

### CeTh
Space group R-3m (No. 166), 6 atoms in the conventional cell
Cell: a = 3.555 Å, c = 17.329 Å
Ce ×3 at 0.6667 0.3333 0.3333; neighbours 12 Th at 3.54–5.02 Å, 6 Ce at 3.55 Å
Th ×3 at 0.3333 0.6667 0.1667; neighbours 12 Ce at 3.54–5.02 Å, 6 Th at 3.55 Å
Volume 63.2 Å³ per formula unit, formation energy -0.05 eV per formula unit

---

### CeTl
Space group Pm-3m (No. 221), 2 atoms in the conventional cell
Cell: a = 3.881 Å
Ce ×1 at 0.5000 0.5000 0.5000; neighbours 8 Tl at 3.36 Å, 6 Ce at 3.88 Å
Tl ×1 at 0.0000 0.0000 0.0000; neighbours 8 Ce at 3.36 Å
Volume 58.5 Å³ per formula unit, formation energy -1.10 eV per formula unit

# Crystal structures of Ce (±0.15 kcal/mol)

a) Fm-3m, 30.9 Å³ per formula unit, energy above the lowest 0.0 kcal/mol; a = 4.983 Å
   Ce (0.000, 0.000, 0.500): 18 Ce at 3.52–4.98 Å
b) P6_3/mmc, 31.7 Å³ per formula unit, energy above the lowest 0.1 kcal/mol; a = 3.549 Å, c = 11.608 Å
   Ce (0.000, 0.000, 0.000): 18 Ce at 3.55–5.02 Å
   Ce (0.333, 0.667, 0.250): 18 Ce at 3.55–5.02 Å
c) C2/m, 30.9 Å³ per formula unit, energy above the lowest 0.0 kcal/mol; a = 6.103 Å, b = 3.521 Å, c = 6.109 Å, β = 109.6 °
   Ce (0.748, 0.000, 0.750): 18 Ce at 3.50–5.01 Å
d) P6_3/mmc, 32.0 Å³ per formula unit, energy above the lowest 0.6 kcal/mol; a = 3.510 Å, c = 5.992 Å
   Ce (0.667, 0.333, 0.250): 18 Ce at 3.51–5.04 Å

# Isostructural Ce3L, L = Pm, Dy, Ho and Er, Pm-3m (No. 221) (±5 kJ/mol per atom)

Ce3Pm: a 5.055 Å; volume per formula unit 129.2 Å³; formation energy 13 kJ/mol. Ce3Dy: a 5.045 Å; volume per formula unit 128.4 Å³; formation energy 13 kJ/mol. Ce3Ho: a 5.039 Å; volume per formula unit 128.0 Å³; formation energy 14 kJ/mol. Ce3Er: a 5.037 Å; volume per formula unit 127.8 Å³; formation energy 13 kJ/mol.

# Crystal structures of CeAgSn (±7 meV/atom)

a) P-3m1, 77.2 Å³ per formula unit, relative energy 312 meV/atom
   Ce: 6 Ag at 3.26–3.38 Å, 6 Sn at 3.28–3.63 Å, 8 Ce at 3.56–4.86 Å
   Ag: 3 Ag at 2.81 Å, 6 Ce at 3.26–3.38 Å, 1 Sn at 3.37 Å
   Sn: 3 Sn at 2.87 Å, 6 Ce at 3.28–3.63 Å, 1 Ag at 3.37 Å

b) P6_3mc, 75.4 Å³ per formula unit, relative energy 0 meV/atom
   Ce: 6 Ag at 3.17–3.57 Å, 6 Sn at 3.22–3.49 Å, 8 Ce at 3.84–4.76 Å
   Ag: 4 Sn at 2.81–3.25 Å, 6 Ce at 3.17–3.57 Å
   Sn: 4 Ag at 2.81–3.25 Å, 6 Ce at 3.22–3.49 Å

# Isostructural G2AgCeCl6, G = K, Rb and Cs, Fm-3m (No. 225) (±0.7 kcal/mol per atom)

| compound | a (Å) | G–Cl distance (Å) | formation energy from the elements (kcal/mol) |
| --- | --- | --- | --- |
| K2AgCeCl6 | 10.758 | 3.80 | -470 |
| Rb2AgCeCl6 | 10.774 | 3.81 | -483 |
| Cs2AgCeCl6 | 10.822 | 3.83 | -500 |

# Relaxed crystal structure (±5 kJ/mol per atom)

### CeAgZnP2
Space group P3m1 (No. 156), 5 atoms in the conventional cell
Cell: a = 4.159 Å, c = 6.766 Å
Ce ×1 at 0.6667 0.3333 0.0123
Zn ×1 at 0.0000 0.0000 0.6226
Ag ×1 at 0.3333 0.6667 0.3658
P ×1 at 0.3333 0.6667 0.7505
P ×1 at 0.0000 0.0000 0.2488
Volume 101.4 Å³ per formula unit, formation energy -385 kJ/mol

# Relaxed crystal structures (±0.05 eV/atom)

Ce2AgPb
Space group Fm-3m (No. 225), 16 atoms in the conventional cell
Cell: a = 7.671 Å
Ce ×8 at 0.7500 0.7500 0.2500; neighbours 4 Pb at 3.32 Å, 4 Ag at 3.32 Å, 6 Ce at 3.84 Å
Ag ×4 at 0.5000 0.0000 0.5000; neighbours 8 Ce at 3.32 Å
Pb ×4 at 0.0000 0.0000 0.5000; neighbours 8 Ce at 3.32 Å
Volume 112.9 Å³ per formula unit, formation energy -0.495 eV/atom
Same arrangement of atoms: Ba2AuSb, Sc2MnC, BeSc2Ru, Ce2CdIn

---

CeAgSb2
Space group P4/nmm (No. 129), 8 atoms in the conventional cell, origin choice 2
Cell: a = 4.342 Å, c = 10.564 Å
Ce ×2 at 0.7500 0.7500 0.2375; neighbours 8 Sb at 3.20–3.32 Å, 4 Ag at 3.52 Å, 4 Ce at 4.34 Å
Ag ×2 at 0.2500 0.7500 0.5000; neighbours 4 Sb at 2.85 Å, 4 Ag at 3.07 Å, 4 Ce at 3.52 Å
Sb ×2 at 0.2500 0.7500 0.0000; neighbours 4 Sb at 3.07 Å, 4 Ce at 3.32 Å
Sb ×2 at 0.7500 0.7500 0.6755; neighbours 4 Ag at 2.85 Å, 4 Ce at 3.20 Å
Volume 99.6 Å³ per formula unit, formation energy -0.853 eV/atom
Same arrangement of atoms: CeAuSb2, SmAuSb2, LuCuAs2, PrFeSb2